Crystal structures (computed, from a machine-learned potential, ±5 kJ/mol per atom)

LiSr4Ru3O12
Space group P-1 (No. 2), 20 atoms in the conventional cell
Cell: a = 5.461 Å, b = 5.489 Å, c = 7.900 Å, α = 89.97 °, β = 89.54 °, γ = 89.95 °
Sr ×2; neighbours 12 O at 2.55–3.26 Å
Sr ×2; neighbours 12 O at 2.56–3.29 Å
Li ×1; neighbours 6 O at 1.99–2.09 Å
Ru ×1; neighbours 6 O at 1.95 Å
Ru ×1; neighbours 6 O at 1.87–2.01 Å
Ru ×1; neighbours 6 O at 1.88–2.01 Å
O ×2; neighbours 1 Ru at 1.88 Å, 1 Li at 1.99 Å, 4 Sr at 2.56–2.73 Å
O ×2; neighbours 2 Ru at 1.96–2.00 Å, 4 Sr at 2.56–3.26 Å
O ×2; neighbours 2 Ru at 1.96–2.01 Å, 4 Sr at 2.55–3.29 Å
O ×2; neighbours 1 Ru at 1.88 Å, 1 Li at 1.99 Å, 4 Sr at 2.58–2.71 Å
O ×2; neighbours 1 Ru at 1.87 Å, 1 Li at 2.09 Å, 4 Sr at 2.59–2.93 Å
O ×2; neighbours 2 Ru at 1.95–2.01 Å, 4 Sr at 2.57–2.94 Å
Volume 236.8 Å³ per formula unit, formation energy -3937 kJ/mol

---

Hf2PbC
Space group P6_3/mmc (No. 194), 8 atoms in the conventional cell
Cell: a = 3.354 Å, c = 14.412 Å
Hf ×4; neighbours 3 C at 2.28 Å, 3 Pb at 3.08 Å, 9 Hf at 3.09–3.35 Å
Pb ×2; neighbours 6 Hf at 3.08 Å, 6 Pb at 3.35 Å
C ×2; neighbours 6 Hf at 2.28 Å
Volume 70.2 Å³ per formula unit, formation energy -309 kJ/mol
Same arrangement of atoms: Ta2InC, Nb2SnC, Hf2TlC, Cr2AlC